Relaxed crystal structures (calculated, ±0.05 eV per atom)

### Li3SbN2
Space group P1 (No. 1), 48 atoms in the conventional cell
Cell: a = 8.519 Å, b = 8.624 Å, c = 8.670 Å, α = 98.57 °, β = 98.37 °, γ = 99.13 °
Li ×1 at 0.2878 0.2804 0.3159; neighbours 3 N at 1.96–2.12 Å
Li ×1 at 0.2707 0.9858 0.4108; neighbours 2 N at 1.89–2.05 Å
Li ×1 at 0.9794 0.4361 0.2632; neighbours 4 N at 2.12–2.20 Å
Li ×1 at 0.4570 0.2435 0.9857; neighbours 2 N at 2.01–2.06 Å
Li ×1 at 0.9358 0.7397 0.9878; neighbours 4 N at 2.12–2.33 Å
Li ×1 at 0.7293 0.5071 0.4780; neighbours 3 N at 2.13–2.36 Å
Li ×1 at 0.7492 0.7829 0.2704; neighbours 3 N at 1.95–2.10 Å
Li ×1 at 0.5128 0.9642 0.2823; neighbours 2 N at 2.01 Å
Li ×1 at 0.0858 0.0883 0.8022; neighbours 3 N at 2.07–2.18 Å
Li ×1 at 0.2266 0.4573 0.9424; neighbours 4 N at 2.00–2.28 Å
Li ×1 at 0.5282 0.7739 0.5089; neighbours 3 N at 2.00–2.08 Å
Li ×1 at 0.3336 0.8536 0.6655; neighbours 3 N at 2.05–2.32 Å
Li ×1 at 0.7154 0.7402 0.7192; neighbours 3 N at 1.96–2.20 Å
Li ×1 at 0.7232 0.9886 0.4909; neighbours 3 N at 2.07–2.31 Å
Li ×1 at 0.0211 0.5624 0.7630; neighbours 4 N at 2.14–2.23 Å
Li ×1 at 0.4014 0.7013 0.9096; neighbours 3 N at 2.00–2.25 Å
Li ×1 at 0.0593 0.2597 0.0509; neighbours 4 N at 2.05–2.36 Å
Li ×1 at 0.2521 0.5298 0.5377; neighbours 2 N at 2.03–2.07 Å
Li ×1 at 0.3148 0.1515 0.6450; neighbours 3 N at 2.01–2.43 Å
Li ×1 at 0.5467 0.0462 0.7361; neighbours 2 N at 1.90–2.23 Å
Li ×1 at 0.9936 0.0359 0.2696; neighbours 3 N at 2.08–2.21 Å
Li ×1 at 0.7478 0.5070 0.0672; neighbours 4 N at 2.10–2.32 Å
Li ×1 at 0.5362 0.2144 0.4833; neighbours 2 N at 1.93–1.98 Å
Li ×1 at 0.7007 0.2295 0.2432; neighbours 3 N at 1.94–2.07 Å
Sb ×1 at 0.4704 0.5248 0.2214; neighbours 3 N at 1.98–2.12 Å
Sb ×1 at 0.9884 0.7345 0.4807; neighbours 3 N at 1.96–2.17 Å
Sb ×1 at 0.1759 0.6853 0.2003; neighbours 3 N at 2.07 Å
Sb ×1 at 0.2478 0.9627 0.0221; neighbours 3 N at 1.99–2.12 Å
Sb ×1 at 0.5211 0.4731 0.7546; neighbours 3 N at 1.99–2.13 Å
Sb ×1 at 0.9810 0.2654 0.5391; neighbours 3 N at 1.98–2.14 Å
Sb ×1 at 0.8067 0.3053 0.8253; neighbours 3 N at 2.05–2.09 Å
Sb ×1 at 0.7733 0.0225 0.0133; neighbours 3 N at 1.97–2.14 Å
N ×1 at 0.4727 0.4778 0.9804; neighbours 4 Li at 2.01–2.32 Å, 2 Sb at 2.05–2.07 Å
N ×1 at 0.0085 0.5030 0.5122; neighbours 4 Li at 2.03–2.36 Å, 2 Sb at 2.08 Å
N ×1 at 0.4849 0.9951 0.5122; neighbours 8 Li at 1.89–2.43 Å
N ×1 at 0.0187 0.0147 0.0177; neighbours 4 Li at 2.05–2.33 Å, 2 Sb at 2.07–2.10 Å
N ×1 at 0.7696 0.7608 0.5102; neighbours 5 Li at 1.96–2.13 Å, 1 Sb at 1.96 Å
N ×1 at 0.1747 0.7108 0.9653; neighbours 4 Li at 2.07–2.28 Å, 2 Sb at 2.08–2.12 Å
N ×1 at 0.2159 0.4533 0.1883; neighbours 4 Li at 2.06–2.20 Å, 2 Sb at 2.07–2.12 Å
N ×1 at 0.3199 0.0445 0.8359; neighbours 1 Sb at 1.99 Å, 5 Li at 2.01–2.23 Å
N ×1 at 0.9360 0.6658 0.2245; neighbours 2 Sb at 2.07–2.17 Å, 4 Li at 2.07–2.24 Å
N ×1 at 0.5381 0.3439 0.3130; neighbours 4 Li at 1.94–2.16 Å, 1 Sb at 1.98 Å
N ×1 at 0.1603 0.1788 0.4562; neighbours 4 Li at 1.96–2.08 Å, 1 Sb at 1.98 Å
N ×1 at 0.8224 0.2780 0.0612; neighbours 4 Li at 2.06–2.18 Å, 2 Sb at 2.08–2.14 Å
N ×1 at 0.7761 0.5418 0.8281; neighbours 2 Sb at 2.09–2.13 Å, 4 Li at 2.17–2.23 Å
N ×1 at 0.7358 0.9960 0.2278; neighbours 5 Li at 1.95–2.31 Å, 1 Sb at 1.97 Å
N ×1 at 0.0413 0.3155 0.7915; neighbours 4 Li at 2.00–2.36 Å, 2 Sb at 2.05–2.14 Å
N ×1 at 0.4520 0.6672 0.6898; neighbours 1 Sb at 1.99 Å, 5 Li at 2.00–2.20 Å
Volume 76.6 Å³ per formula unit, formation energy -1.69 eV per formula unit

---

### Re3Ge7
Space group Cmcm (No. 63), 40 atoms in the conventional cell
Cell: a = 3.220 Å, b = 9.017 Å, c = 21.901 Å
Re ×4 at 0.0000 0.0177 0.2500; neighbours 9 Ge at 2.54–2.87 Å, 2 Re at 3.22 Å
Re ×8 at 0.5000 0.0734 0.0591; neighbours 8 Ge at 2.51–2.66 Å, 3 Re at 2.91–3.22 Å
Ge ×4 at 0.5000 0.2350 0.2500; neighbours 3 Re at 2.54 Å
Ge ×8 at 0.5000 0.3538 0.0327; neighbours 5 Re at 2.59–2.66 Å, 2 Ge at 2.86 Å
Ge ×8 at 0.5000 0.0608 0.8378; neighbours 3 Ge at 2.44–2.73 Å, 3 Re at 2.56–2.61 Å
Ge ×8 at 0.5000 0.3243 0.8637; neighbours 3 Ge at 2.44–2.73 Å, 3 Re at 2.51–2.87 Å
Volume 159.0 Å³ per formula unit, formation energy -0.18 eV per formula unit

---

### BaCaPrFeO6
Space group P1 (No. 1), 10 atoms in the conventional cell
Cell: a = 5.632 Å, b = 5.722 Å, c = 5.759 Å, α = 118.74 °, β = 90.74 °, γ = 118.57 °
Ba ×1 at 0.2514 0.5056 0.7554; neighbours 12 O at 2.61–3.21 Å
Ca ×1 at 0.7273 0.4523 0.2242; neighbours 6 O at 2.47–2.58 Å
Pr ×1 at 0.4988 0.9999 0.4989; neighbours 6 O at 2.07–2.25 Å
Fe ×1 at 0.9970 0.9974 0.0013; neighbours 6 O at 1.86–2.20 Å
O ×1 at 0.1331 0.8914 0.2130; neighbours 1 Fe at 1.89 Å, 1 Pr at 2.25 Å, 1 Ca at 2.49 Å, 2 Ba at 2.85–3.12 Å
O ×1 at 0.8231 0.0895 0.8091; neighbours 1 Fe at 1.87 Å, 1 Pr at 2.22 Å, 1 Ca at 2.58 Å, 2 Ba at 2.61–3.21 Å
O ×1 at 0.2812 0.0372 0.8249; neighbours 1 Fe at 1.89 Å, 1 Pr at 2.24 Å, 1 Ca at 2.48 Å, 2 Ba at 2.79–2.97 Å
O ×1 at 0.7464 0.0160 0.2070; neighbours 1 Fe at 1.86 Å, 1 Pr at 2.21 Å, 1 Ca at 2.50 Å, 2 Ba at 2.79–3.09 Å
O ×1 at 0.3162 0.5131 0.2932; neighbours 1 Pr at 2.07 Å, 1 Fe at 2.20 Å, 1 Ca at 2.51 Å, 2 Ba at 2.71–3.09 Å
O ×1 at 0.7256 0.4976 0.6730; neighbours 1 Pr at 2.12 Å, 1 Fe at 2.15 Å, 1 Ca at 2.47 Å, 2 Ba at 2.74–2.97 Å
Volume 135.6 Å³ per formula unit, formation energy -26.50 eV per formula unit

---

### Cs6OsN4
Space group P-1 (No. 2), 22 atoms in the conventional cell
Cell: a = 7.178 Å, b = 11.141 Å, c = 11.612 Å, α = 94.64 °, β = 103.65 °, γ = 103.12 °
Cs ×2 at 0.2637 0.5583 0.4437; neighbours 3 N at 2.98–3.17 Å
Cs ×2 at 0.1505 0.1104 0.9201; neighbours 3 N at 2.99–3.13 Å
Cs ×2 at 0.2587 0.1159 0.3988; neighbours 2 N at 2.99–3.11 Å
Cs ×2 at 0.1850 0.6417 0.0807; neighbours 5 N at 3.08–3.95 Å
Cs ×2 at 0.6772 0.5426 0.1916; neighbours 4 N at 3.03–3.11 Å
Cs ×2 at 0.6926 0.2042 0.2169; neighbours 4 N at 3.01–4.10 Å
Os ×2 at 0.1941 0.3343 0.1816; neighbours 4 N at 1.79 Å
N ×2 at 0.0720 0.1716 0.1571; neighbours 1 Os at 1.79 Å, 5 Cs at 2.99–3.95 Å
N ×2 at 0.2769 0.3769 0.0522; neighbours 1 Os at 1.80 Å, 6 Cs at 3.03–4.10 Å
N ×2 at 0.4012 0.3696 0.3119; neighbours 1 Os at 1.80 Å, 5 Cs at 2.98–3.39 Å
N ×2 at 0.0202 0.4221 0.2038; neighbours 1 Os at 1.80 Å, 5 Cs at 2.99–3.23 Å
Volume 435.0 Å³ per formula unit, formation energy -0.55 eV per formula unit

---

### RbNb2PSe10
Space group Pc (No. 7), 28 atoms in the conventional cell
Cell: a = 7.316 Å, b = 7.755 Å, c = 13.523 Å, β = 106.49 °
Rb ×2 at 0.8151 0.9871 0.6915; neighbours 12 Se at 3.49–4.43 Å
Nb ×2 at 0.2638 0.5591 0.6676; neighbours 8 Se at 2.60–2.78 Å
Nb ×2 at 0.2551 0.5625 0.9599; neighbours 8 Se at 2.60–2.76 Å
P ×2 at 0.4108 0.9102 0.8407; neighbours 4 Se at 2.14–2.23 Å
Se ×2 at 0.9985 0.6439 0.5009; neighbours 1 Se at 2.30 Å, 2 Nb at 2.61–2.64 Å, 1 Rb at 4.18 Å
Se ×2 at 0.2111 0.6713 0.3071; neighbours 1 Se at 2.33 Å, 2 Nb at 2.70 Å, 1 Rb at 3.91 Å
Se ×2 at 0.1983 0.9061 0.9283; neighbours 1 P at 2.21 Å, 1 Nb at 2.71 Å, 1 Rb at 3.66 Å
Se ×2 at 0.5196 0.6395 0.8558; neighbours 1 P at 2.23 Å, 2 Nb at 2.76 Å, 1 Rb at 4.43 Å
Se ×2 at 0.9983 0.5591 0.7743; neighbours 1 Se at 2.33 Å, 2 Nb at 2.67–2.73 Å, 1 Rb at 3.63 Å
Se ×2 at 0.5343 0.6186 0.5754; neighbours 1 Se at 2.31 Å, 2 Nb at 2.60–2.66 Å, 1 Rb at 3.61 Å
Se ×2 at 0.2767 0.9169 0.6720; neighbours 1 P at 2.21 Å, 1 Nb at 2.78 Å, 2 Rb at 3.50–3.91 Å
Se ×2 at 0.6248 0.1037 0.8945; neighbours 1 P at 2.14 Å, 2 Rb at 3.53–3.92 Å
Se ×2 at 0.5103 0.6584 0.1340; neighbours 1 Se at 2.31 Å, 2 Nb at 2.60–2.66 Å, 1 Rb at 3.49 Å
Se ×2 at 0.9946 0.6397 0.0494; neighbours 1 Se at 2.30 Å, 2 Nb at 2.60–2.65 Å, 1 Rb at 3.90 Å
Volume 367.9 Å³ per formula unit, formation energy -9.56 eV per formula unit

---

### Na2ZrTiSi2SO12
Space group P1 (No. 1), 114 atoms in the conventional cell
Cell: a = 8.840 Å, b = 8.854 Å, c = 22.025 Å, α = 89.79 °, β = 89.10 °, γ = 60.06 °
Na: neighbours 6 to 8 O at 2.27–3.03 Å
Zr: neighbours 6 O at 1.96–2.25 Å
Ti: neighbours 6 O at 1.81–2.22 Å
Si: neighbours 4 O at 1.59–1.65 Å
S: neighbours 4 O at 1.44–1.50 Å
O: neighbours 0 to 1 S at 1.44–1.50 Å, 0 to 1 Zr at 1.96–2.25 Å, 0 to 1 Si at 1.59–1.65 Å, 0 to 2 Na at 2.27–3.03 Å, 0 to 1 Ti at 1.81–2.22 Å
Volume 248.9 Å³ per formula unit, formation energy -52.98 eV per formula unit

---

### NaPtTl2
Space group R3m (No. 160), 12 atoms in the conventional cell
Cell: a = 4.556 Å, c = 15.739 Å
Na ×3 at 0.3333 0.6667 0.6573; neighbours 4 Pt at 2.92–3.51 Å, 7 Tl at 3.04–3.45 Å
Tl ×3 at 0.0000 0.0000 0.5609; neighbours 3 Pt at 2.75 Å, 3 Na at 3.04 Å, 4 Tl at 3.26–3.32 Å
Tl ×3 at 0.3333 0.6667 0.4384; neighbours 3 Pt at 2.86 Å, 4 Na at 3.19–3.45 Å, 4 Tl at 3.26–3.32 Å
Pt ×3 at 0.6667 0.3333 0.5097; neighbours 6 Tl at 2.75–2.86 Å, 4 Na at 2.92–3.51 Å
Volume 94.3 Å³ per formula unit, formation energy -0.47 eV per formula unit

---

### LuNiGa4
Space group Cmcm (No. 63), 24 atoms in the conventional cell
Cell: a = 4.012 Å, b = 14.971 Å, c = 6.504 Å
Lu ×4 at 0.5000 0.6214 0.2500; neighbours 13 Ga at 2.85–3.35 Å, 4 Ni at 3.06–3.60 Å, 2 Lu at 4.01 Å
Ga ×4 at 0.0000 0.5000 0.5000; neighbours 6 Ga at 2.78 Å, 4 Lu at 3.16 Å
Ga ×4 at 0.0000 0.9313 0.2500; neighbours 1 Ni at 2.33 Å, 8 Ga at 2.78–2.95 Å, 3 Lu at 2.85–3.35 Å
Ga ×8 at 0.5000 0.8156 0.4499; neighbours 3 Ni at 2.38–2.46 Å, 6 Ga at 2.60–2.95 Å, 3 Lu at 2.95–3.18 Å
Ni ×4 at 0.0000 0.7757 0.2500; neighbours 7 Ga at 2.33–2.46 Å, 4 Lu at 3.06–3.60 Å
Volume 97.7 Å³ per formula unit, formation energy -3.37 eV per formula unit